# Crystal structures (computed, machine-learned potential, ±0.7 kcal/mol per atom)

### MgZn2Ni4S8
Space group C2 (No. 5), 30 atoms in the conventional cell
Cell: a = 9.290 Å, b = 9.293 Å, c = 7.882 Å, β = 125.80 °
Mg ×2 at 0.0000 0.1199 0.5000; neighbours 4 S at 2.35 Å
Zn ×2 at 0.0000 0.6268 0.5000; neighbours 4 S at 2.53–2.55 Å
Zn ×2 at 0.0000 0.3737 0.0000; neighbours 4 S at 2.27 Å
Ni ×4 at 0.7941 0.7524 0.8336; neighbours 5 S at 2.22–2.45 Å
Ni ×4 at 0.4590 0.4978 0.1633; neighbours 5 S at 2.22–2.45 Å
S ×4 at 0.7570 0.5129 0.7891; neighbours 2 Ni at 2.25 Å, 1 Zn at 2.27 Å, 1 Mg at 2.35 Å
S ×4 at 0.0308 0.2369 0.7849; neighbours 2 Ni at 2.25 Å, 1 Zn at 2.27 Å, 1 Mg at 2.36 Å
S ×4 at 0.2770 0.4888 0.7807; neighbours 3 Ni at 2.22–2.45 Å, 1 Zn at 2.55 Å
S ×4 at 0.9942 0.7611 0.2172; neighbours 3 Ni at 2.23–2.45 Å, 1 Zn at 2.53 Å
Volume 276.0 Å³ per formula unit, formation energy -170 kcal/mol

---

### MgZn2Ni4S8
Space group R-3m (No. 166), 45 atoms in the conventional cell
Cell: a = 6.868 Å, c = 18.008 Å
Mg ×3 at 0.3333 0.6667 0.6667; neighbours 6 S at 2.55 Å
Zn ×6 at 0.6667 0.3333 0.4814; neighbours 4 S at 2.25–2.41 Å
Ni ×9 at 0.3333 0.1667 0.6667; neighbours 6 S at 2.26–2.42 Å
Ni ×3 at 0.0000 0.0000 0.5000; neighbours 6 S at 2.43 Å
S ×18 at 0.1579 0.8421 0.5854; neighbours 1 Zn at 2.41 Å, 3 Ni at 2.42 Å, 1 Mg at 2.55 Å
S ×6 at 0.3333 0.6667 0.3938; neighbours 1 Zn at 2.25 Å, 3 Ni at 2.26 Å
Volume 245.2 Å³ per formula unit, formation energy -208 kcal/mol
Same arrangement of atoms: LiCd2Al4O8, MgCo2Fe4O8, MgNi4Fe2O8, MgNi4Fe2S8

---

### MgZn2Ni4S8
Space group Imm2 (No. 44), 30 atoms in the conventional cell
Cell: a = 6.535 Å, b = 6.744 Å, c = 11.474 Å
Mg ×2 at 0.0000 0.5000 0.3821; neighbours 4 S at 2.34–2.47 Å
Zn ×2 at 0.0000 0.0000 0.3417; neighbours 4 S at 2.38 Å
Zn ×2 at 0.0000 0.5000 0.6582; neighbours 4 S at 2.32–2.40 Å
Ni ×4 at 0.5000 0.2499 0.4845; neighbours 6 S at 2.28–2.62 Å
Ni ×4 at 0.7600 0.0000 0.7138; neighbours 5 S at 2.20–2.63 Å
S ×4 at 0.7303 0.5000 0.5168; neighbours 2 Ni at 2.29 Å, 1 Mg at 2.34 Å, 1 Zn at 2.40 Å
S ×4 at 0.5000 0.7108 0.2670; neighbours 3 Ni at 2.20–2.51 Å, 1 Zn at 2.32 Å
S ×4 at 0.2656 0.0000 0.4853; neighbours 3 Ni at 2.28–2.63 Å, 1 Zn at 2.39 Å
S ×4 at 0.5000 0.7759 0.7120; neighbours 3 Ni at 2.27–2.62 Å, 1 Zn at 2.38 Å, 1 Mg at 2.47 Å
Volume 252.9 Å³ per formula unit, formation energy -198 kcal/mol